Relaxed crystal structure (calculated, ±1.2 kcal/mol per atom)

### YNiSn
Space group Pnma (No. 62), 12 atoms in the conventional cell
Cell: a = 7.097 Å, b = 4.435 Å, c = 7.609 Å
Y ×4 at 0.5114 0.7500 0.2965; neighbours 6 Ni at 3.00–3.27 Å, 6 Sn at 3.09–3.19 Å, 6 Y at 3.62–4.44 Å
Ni ×4 at 0.8017 0.7500 0.5839; neighbours 4 Sn at 2.57–2.77 Å, 6 Y at 3.00–3.27 Å
Sn ×4 at 0.8074 0.2500 0.4125; neighbours 4 Ni at 2.57–2.77 Å, 6 Y at 3.09–3.19 Å
Volume 59.9 Å³ per formula unit, formation energy -56 kcal/mol